Crystal structures (calculated, from a machine-learned potential, ±1.2 kcal/mol per atom)

Li2Co3TeO8
Space group C2/m (No. 12), 28 atoms in the conventional cell
Cell: a = 10.066 Å, b = 5.707 Å, c = 6.052 Å, β = 125.78 °
Li ×4 at 0.8726 0.0000 0.1492; neighbours 4 O at 1.91–2.17 Å
Co ×4 at 0.7500 0.2500 0.5000; neighbours 6 O at 1.90–1.95 Å
Co ×2 at 0.0000 0.5000 0.0000; neighbours 6 O at 2.00–2.11 Å
Te ×2 at 0.0000 0.5000 0.5000; neighbours 6 O at 1.92–1.96 Å
O ×4 at 0.7423 0.0000 0.2842; neighbours 3 Co at 1.90–2.00 Å, 1 Li at 1.91 Å
O ×4 at 0.2394 0.5000 0.7098; neighbours 2 Co at 1.95 Å, 1 Te at 1.96 Å, 1 Li at 2.17 Å
O ×8 at 0.0135 0.7321 0.2846; neighbours 1 Li at 1.91 Å, 1 Te at 1.92 Å, 2 Co at 1.94–2.11 Å
Volume 141.0 Å³ per formula unit, formation energy -493 kcal/mol

LiY3WO8
Space group P2 (No. 3), 13 atoms in the conventional cell
Cell: a = 5.855 Å, b = 5.878 Å, c = 6.090 Å, β = 116.61 °
Li ×1 at 0.5000 0.2527 0.5000; neighbours 4 O at 1.94–2.01 Å
Y ×1 at 0.0000 0.5096 0.0000; neighbours 6 O at 2.18–2.32 Å
Y ×1 at 0.5000 0.7421 0.5000; neighbours 6 O at 2.17–2.39 Å
Y ×1 at 0.0000 0.2389 0.5000; neighbours 6 O at 2.16–2.37 Å
W ×1 at 0.5000 0.0087 0.0000; neighbours 6 O at 1.89–2.00 Å
O ×2 at 0.6943 0.7798 0.9368; neighbours 1 W at 1.91 Å, 2 Y at 2.29–2.39 Å
O ×2 at 0.7785 0.4704 0.6035; neighbours 1 Li at 1.94 Å, 3 Y at 2.16–2.18 Å
O ×2 at 0.2400 0.2278 0.9336; neighbours 1 W at 1.89 Å, 2 Y at 2.32–2.37 Å
O ×2 at 0.3435 0.0209 0.6334; neighbours 1 W at 2.00 Å, 1 Li at 2.01 Å, 2 Y at 2.20 Å
Volume 187.4 Å³ per formula unit, formation energy -971 kcal/mol

NaBa3SbO6
Space group R-3c (No. 167), 66 atoms in the conventional cell
Cell: a = 10.205 Å, c = 11.906 Å
Ba ×18 at 0.0178 0.3333 0.5833; neighbours 8 O at 2.66–2.95 Å
Na ×6 at 0.0000 0.0000 0.2500; neighbours 6 O at 2.43 Å
Sb ×6 at 0.6667 0.3333 0.3333; neighbours 6 O at 2.01 Å
O ×36 at 0.6492 0.4839 0.4321; neighbours 1 Sb at 2.01 Å, 1 Na at 2.43 Å, 4 Ba at 2.66–2.95 Å
Volume 179.0 Å³ per formula unit, formation energy -666 kcal/mol
Same arrangement of atoms: NaSr3RuO6, NaSr3TaO6, Sr3CdPtO6, NaBa3IrO6

Na6MnS4O16
Space group P2_1/c (No. 14), 54 atoms in the conventional cell
Cell: a = 9.627 Å, b = 9.237 Å, c = 8.187 Å, β = 112.87 °
Na ×4 at 0.4337 0.6515 0.5748; neighbours 7 O at 2.32–2.94 Å
Na ×4 at 0.3156 0.5121 0.9659; neighbours 6 O at 2.28–2.44 Å
Na ×4 at 0.1152 0.1327 0.6837; neighbours 8 O at 2.28–3.02 Å
Mn ×2 at 0.0000 0.5000 0.5000; neighbours 6 O at 2.15–2.19 Å
S ×4 at 0.1433 0.8055 0.7159; neighbours 4 O at 1.47–1.49 Å
S ×4 at 0.6542 0.8443 0.8330; neighbours 4 O at 1.46–1.50 Å
O ×4 at 0.0230 0.6937 0.6544; neighbours 1 S at 1.49 Å, 1 Mn at 2.15 Å, 2 Na at 2.28–3.02 Å
O ×4 at 0.1349 0.8949 0.5637; neighbours 1 S at 1.47 Å, 3 Na at 2.34–2.48 Å
O ×4 at 0.6352 0.5896 0.4849; neighbours 1 S at 1.46 Å, 3 Na at 2.32–2.87 Å
O ×4 at 0.2908 0.7350 0.7978; neighbours 1 S at 1.47 Å, 3 Na at 2.39–2.79 Å
O ×4 at 0.1155 0.8993 0.8459; neighbours 1 S at 1.48 Å, 1 Mn at 2.19 Å, 2 Na at 2.53–2.94 Å
O ×4 at 0.5313 0.8872 0.6662; neighbours 1 S at 1.47 Å, 3 Na at 2.28–2.43 Å
O ×4 at 0.2024 0.1050 0.1792; neighbours 1 S at 1.50 Å, 1 Mn at 2.16 Å, 2 Na at 2.42–2.57 Å
O ×4 at 0.3401 0.1857 0.6514; neighbours 1 S at 1.47 Å, 3 Na at 2.33–2.46 Å
Volume 335.4 Å³ per formula unit, formation energy -1275 kcal/mol

Ta2MoS6
Space group Cm (No. 8), 18 atoms in the conventional cell
Cell: a = 5.648 Å, b = 9.784 Å, c = 6.297 Å, β = 107.39 °
Ta ×4 at 0.6667 0.1667 0.5000; neighbours 6 S at 2.45 Å
Mo ×2 at 0.1668 0.0000 0.5002; neighbours 6 S at 2.42 Å
S ×4 at 0.4171 0.1643 0.7586; neighbours 1 Mo at 2.42 Å, 2 Ta at 2.45 Å
S ×2 at 0.4242 0.5000 0.7585; neighbours 1 Mo at 2.42 Å, 2 Ta at 2.45 Å
S ×2 at 0.2522 0.5000 0.2412; neighbours 1 Mo at 2.42 Å, 2 Ta at 2.45 Å
S ×4 at 0.2446 0.1642 0.2412; neighbours 1 Mo at 2.42 Å, 2 Ta at 2.45 Å
Volume 166.0 Å³ per formula unit, formation energy -226 kcal/mol

LiEuAs
Space group Pnma (No. 62), 12 atoms in the conventional cell
Cell: a = 7.487 Å, b = 4.446 Å, c = 7.940 Å
Li ×4 at 0.1545 0.2500 0.0720; neighbours 4 As at 2.65–2.84 Å, 6 Eu at 3.10–3.52 Å
Eu ×4 at 0.0090 0.2500 0.7027; neighbours 6 As at 3.10–3.58 Å, 6 Li at 3.10–3.52 Å, 6 Eu at 3.82–4.45 Å
As ×4 at 0.2759 0.2500 0.4035; neighbours 4 Li at 2.65–2.84 Å, 6 Eu at 3.10–3.58 Å
Volume 66.1 Å³ per formula unit, formation energy -82 kcal/mol


Crystal structures (±0.05 eV per atom)

### Sr2LaFe3O9
Space group P-3m1 (No. 164), 15 atoms in the conventional cell
Cell: a = 5.436 Å, c = 6.656 Å
Sr ×2 at 0.3333 0.6667 0.8361
La ×1 at 0.0000 0.0000 0.5000
Fe ×1 at 0.0000 0.0000 0.0000
Fe ×2 at 0.3333 0.6667 0.3311
O ×6 at 0.1642 0.3284 0.1727
O ×3 at 0.5000 0.0000 0.5000
Volume 170.3 Å³ per formula unit, formation energy -36.87 eV per formula unit
Same arrangement of atoms: Ba2LaFe3O9, KBa2Bi3O9

---

### Fe2CoSi
Space group F-43m (No. 216), 16 atoms in the conventional cell
Cell: a = 5.604 Å
Fe ×4 at 0.0000 0.5000 0.0000
Fe ×4 at 0.2500 0.7500 0.7500
Co ×4 at 0.7500 0.7500 0.7500
Si ×4 at 0.0000 0.0000 0.0000
Volume 44.0 Å³ per formula unit, formation energy -1.25 eV per formula unit
Same arrangement of atoms: Li2PdSn, Na2HgTl, Ti2CoSi, Ti2CuAl

---

### Fe3Zn
Space group Cmmm (No. 65), 8 atoms in the conventional cell
Cell: a = 2.948 Å, b = 4.025 Å, c = 8.163 Å
Zn ×2 at 0.0000 0.0000 0.5000
Fe ×4 at 0.5000 0.0000 0.2434
Fe ×2 at 0.5000 0.5000 0.0000
Volume 48.4 Å³ per formula unit, formation energy 0.07 eV per formula unit